Numbers of F neighbours of Pd, 134 sites with F alone (computed)

neighbours  share
6           59%
4           40%
other       1%